Relaxed crystal structures (calculated, ±0.05 eV/atom)

### CsK3
Space group Amm2 (No. 38), 8 atoms in the conventional cell
Cell: a = 6.837 Å, b = 9.666 Å, c = 9.671 Å
Cs ×2 at 0.0000 0.0000 0.9990; neighbours 12 K at 4.82–4.84 Å
K ×4 at 0.5000 0.7498 0.2509; neighbours 4 Cs at 4.82–4.84 Å, 8 K at 4.83 Å
K ×2 at 0.0000 0.0000 0.4996; neighbours 8 K at 4.83 Å, 4 Cs at 4.83 Å
Volume 319.5 Å³ per formula unit, formation energy 0.012 eV/atom

### YbB6
Space group Pm-3m (No. 221), 7 atoms in the conventional cell
Cell: a = 4.125 Å
Yb ×1 at 0.5000 0.5000 0.5000; neighbours 24 B at 3.03 Å, 6 Yb at 4.13 Å
B ×6 at 0.2986 0.0000 0.0000; neighbours 5 B at 1.66–1.74 Å, 4 Yb at 3.03 Å
Volume 70.2 Å³ per formula unit, formation energy −0.432 eV/atom
Same arrangement of atoms: TbB6, EuB6, KB6, CaB6